Crystal structure (calculated, ±3 kJ/mol per atom)

CaSiO3
Space group P-1 (No. 2), 60 atoms in the conventional cell
Cell: a = 7.397 Å, b = 10.814 Å, c = 11.294 Å, α = 89.99 °, β = 89.71 °, γ = 89.97 °
Ca ×2 at 0.1062 0.2188 0.3386; neighbours 6 O at 2.22–3.10 Å
Ca ×2 at 0.5826 0.6414 0.8654; neighbours 5 O at 2.26–2.49 Å
Ca ×2 at 0.2981 0.5912 0.4824; neighbours 5 O at 2.18–2.53 Å
Ca ×2 at 0.9173 0.1414 0.6344; neighbours 5 O at 2.26–2.48 Å
Ca ×2 at 0.3948 0.7188 0.1623; neighbours 6 O at 2.23–3.12 Å
Ca ×2 at 0.2013 0.0921 0.0176; neighbours 5 O at 2.18–2.54 Å
Si ×2 at 0.2348 0.3468 0.6109; neighbours 4 O at 1.58–1.70 Å
Si ×2 at 0.2554 0.8833 0.6316; neighbours 4 O at 1.59–1.68 Å
Si ×2 at 0.7561 0.6159 0.1308; neighbours 4 O at 1.59–1.69 Å
Si ×2 at 0.7339 0.1528 0.1100; neighbours 4 O at 1.58–1.70 Å
Si ×2 at 0.5574 0.9713 0.7669; neighbours 4 O at 1.59–1.67 Å
Si ×2 at 0.0576 0.5288 0.2672; neighbours 4 O at 1.59–1.67 Å
O ×2 at 0.4028 0.9731 0.8752; neighbours 2 Si at 1.67–1.70 Å, 1 Ca at 2.54 Å
O ×2 at 0.3180 0.9087 0.2292; neighbours 1 Si at 1.59 Å, 2 Ca at 2.26–2.38 Å
O ×2 at 0.8640 0.7540 0.4672; neighbours 1 Si at 1.58 Å, 2 Ca at 2.22–2.28 Å
O ×2 at 0.0972 0.4725 0.6246; neighbours 2 Si at 1.67–1.70 Å, 1 Ca at 2.53 Å
O ×2 at 0.1767 0.6523 0.2912; neighbours 1 Si at 1.62 Å, 3 Ca at 2.28–2.48 Å
O ×2 at 0.3662 0.7468 0.9681; neighbours 1 Si at 1.58 Å, 2 Ca at 2.23–2.28 Å
O ×2 at 0.9305 0.0399 0.3667; neighbours 1 Si at 1.61 Å, 2 Ca at 2.26–2.35 Å
O ×2 at 0.4300 0.4605 0.8674; neighbours 1 Si at 1.61 Å, 2 Ca at 2.26–2.35 Å
O ×2 at 0.0878 0.9057 0.9430; neighbours 1 Si at 1.58 Å, 2 Ca at 2.18–2.34 Å
O ×2 at 0.2570 0.2939 0.7477; neighbours 2 Si at 1.66–1.69 Å, 1 Ca at 2.78 Å
O ×2 at 0.4422 0.9618 0.6447; neighbours 2 Si at 1.63 Å
O ×2 at 0.2554 0.7910 0.5218; neighbours 1 Si at 1.59 Å, 3 Ca at 2.23–3.10 Å
O ×2 at 0.2424 0.2923 0.9793; neighbours 1 Si at 1.59 Å, 3 Ca at 2.23–3.12 Å
O ×2 at 0.6770 0.8480 0.7912; neighbours 1 Si at 1.62 Å, 3 Ca at 2.28–2.49 Å
O ×2 at 0.5867 0.5943 0.4417; neighbours 1 Si at 1.58 Å, 2 Ca at 2.18–2.34 Å
O ×2 at 0.1829 0.4090 0.2723; neighbours 1 Si at 1.59 Å, 2 Ca at 2.26–2.39 Å
O ×2 at 0.7567 0.2063 0.2466; neighbours 2 Si at 1.66–1.68 Å, 1 Ca at 2.80 Å
O ×2 at 0.9427 0.5372 0.1449; neighbours 2 Si at 1.63 Å
Volume 75.3 Å³ per formula unit, formation energy -1584 kJ/mol

* * *

Crystal structure (±0.7 kcal/mol per atom)

Ca6Si6O19
Space group C2/c (No. 15), 124 atoms in the conventional cell
Cell: a = 13.787 Å, b = 7.354 Å, c = 17.129 Å, β = 90.58 °
Ca ×8 at 0.2523 0.3748 0.7519; neighbours 6 O at 2.31–2.41 Å
Ca ×8 at 0.3342 0.1285 0.5647; neighbours 7 O at 2.33–2.73 Å
Ca ×8 at 0.3316 0.6204 0.5671; neighbours 7 O at 2.33–2.67 Å
Si ×8 at 0.3843 0.1634 0.8948; neighbours 4 O at 1.60–1.65 Å
Si ×8 at 0.3840 0.5867 0.8936; neighbours 4 O at 1.60–1.65 Å
Si ×8 at 0.4715 0.8752 0.6591; neighbours 4 O at 1.59–1.63 Å
O ×4 at 0.0000 0.3758 0.7500; neighbours 2 Si at 1.60 Å
O ×8 at 0.4187 0.3751 0.8915; neighbours 2 Si at 1.63 Å
O ×8 at 0.3081 0.6327 0.8255; neighbours 1 Si at 1.60 Å, 3 Ca at 2.37–2.73 Å
O ×8 at 0.3070 0.1168 0.8274; neighbours 1 Si at 1.60 Å, 3 Ca at 2.38–2.64 Å
O ×8 at 0.4879 0.0537 0.8860; neighbours 2 Si at 1.63–1.65 Å, 1 Ca at 2.64 Å
O ×8 at 0.4878 0.6963 0.8858; neighbours 2 Si at 1.63–1.65 Å, 1 Ca at 2.67 Å
O ×8 at 0.3347 0.6261 0.9771; neighbours 1 Si at 1.61 Å, 3 Ca at 2.35–2.43 Å
O ×8 at 0.3360 0.1247 0.9786; neighbours 1 Si at 1.61 Å, 3 Ca at 2.38–2.43 Å
O ×8 at 0.3573 0.8753 0.6470; neighbours 1 Si at 1.59 Å, 3 Ca at 2.31–2.35 Å
O ×8 at 0.3592 0.3730 0.6488; neighbours 3 Ca at 2.31–2.33 Å
Volume 434.2 Å³ per formula unit, formation energy -2285 kcal/mol